## Crystal structures (computed, ±0.03 eV/atom)

Li4CoMn3O8
Space group P2/m (No. 10), 16 atoms in the conventional cell
Cell: a = 5.204 Å, b = 2.811 Å, c = 9.601 Å, β = 96.14 °
Li ×1 at 0.5000 0.5000 0.0000; neighbours 6 O at 2.08–2.11 Å
Li ×2 at 0.2538 0.0000 0.7533; neighbours 6 O at 2.07–2.38 Å
Li ×1 at 0.0000 0.5000 0.5000; neighbours 6 O at 2.07–2.21 Å
Mn ×2 at 0.7762 0.5000 0.7553; neighbours 6 O at 1.92–2.29 Å, 2 Mn at 2.81 Å
Mn ×1 at 0.5000 0.0000 0.5000; neighbours 6 O at 1.93–2.25 Å, 2 Mn at 2.81 Å
Co ×1 at 0.0000 0.0000 0.0000; neighbours 6 O at 1.92–1.96 Å
O ×2 at 0.8679 0.5000 0.1093; neighbours 2 Co at 1.92 Å, 3 Li at 2.07 Å, 1 Mn at 2.15 Å
O ×2 at 0.6752 0.0000 0.8760; neighbours 2 Mn at 1.93 Å, 1 Co at 1.96 Å, 3 Li at 2.11–2.38 Å
O ×2 at 0.3901 0.5000 0.6173; neighbours 3 Mn at 1.93–2.29 Å, 3 Li at 2.09–2.21 Å
O ×2 at 0.1213 0.0000 0.3633; neighbours 3 Mn at 1.92–2.25 Å, 3 Li at 2.07–2.14 Å
Volume 139.6 Å³ per formula unit, formation energy -2.068 eV/atom

---

Li3Co2MnO6
Space group C2/m (No. 12), 24 atoms in the conventional cell
Cell: a = 4.976 Å, b = 8.408 Å, c = 5.033 Å, β = 110.65 °
Li ×4 at 0.5000 0.8320 0.5000; neighbours 6 O at 2.06–2.18 Å
Li ×2 at 0.0000 0.0000 0.5000; neighbours 6 O at 2.01–2.09 Å
Mn ×2 at 0.5000 0.0000 0.0000; neighbours 6 O at 1.94–2.11 Å
Co ×4 at 0.5000 0.3347 0.0000; neighbours 6 O at 1.91–1.94 Å
O ×8 at 0.2533 0.8314 0.7821; neighbours 2 Co at 1.93–1.94 Å, 1 Mn at 1.94 Å, 3 Li at 2.06–2.18 Å
O ×4 at 0.7773 0.0000 0.7645; neighbours 2 Co at 1.91 Å, 3 Li at 2.01–2.09 Å, 1 Mn at 2.11 Å
Volume 98.5 Å³ per formula unit, formation energy -1.879 eV/atom

---

Li7Co3Mn2O12
Space group Cm (No. 8), 48 atoms in the conventional cell
Cell: a = 14.650 Å, b = 2.820 Å, c = 9.938 Å, β = 108.45 °
Li ×2 at 0.8228 0.0000 0.7380; neighbours 6 O at 1.99–2.24 Å
Li ×2 at 0.6686 0.5000 0.2606; neighbours 6 O at 1.92–2.19 Å
Li ×2 at 0.5043 0.0000 0.7248; neighbours 6 O at 1.85–2.35 Å
Li ×2 at 0.6595 0.5000 0.7309; neighbours 6 O at 1.88–2.28 Å
Li ×2 at 0.5027 0.0000 0.2846; neighbours 6 O at 1.92–2.35 Å
Li ×2 at 0.8383 0.0000 0.2588; neighbours 6 O at 1.92–2.22 Å
Li ×2 at 0.5058 0.5000 0.5049; neighbours 6 O at 1.98–2.12 Å
Mn ×2 at 0.9991 0.0000 0.0005; neighbours 6 O at 1.90–1.92 Å
Mn ×2 at 0.8364 0.5000 0.4966; neighbours 6 O at 1.78–1.98 Å
Co ×2 at 0.6661 0.0000 0.9982; neighbours 6 O at 1.90–1.94 Å
Co ×2 at 0.8323 0.5000 0.0014; neighbours 6 O at 1.90–1.94 Å
Co ×2 at 0.6636 0.0000 0.5012; neighbours 6 O at 1.85–1.98 Å
O ×2 at 0.9213 0.5000 0.8925; neighbours 2 Mn at 1.91 Å, 1 Co at 1.94 Å, 3 Li at 2.24–2.35 Å
O ×2 at 0.7540 0.0000 0.3888; neighbours 2 Mn at 1.94 Å, 1 Co at 1.98 Å, 3 Li at 2.04 Å
O ×2 at 0.5849 0.5000 0.8917; neighbours 1 Mn at 1.90 Å, 2 Co at 1.93 Å, 3 Li at 2.20 Å
O ×2 at 0.7556 0.0000 0.8957; neighbours 3 Co at 1.90 Å, 3 Li at 2.10–2.28 Å
O ×2 at 0.5921 0.5000 0.3861; neighbours 2 Co at 1.91 Å, 4 Li at 1.92–1.98 Å
O ×2 at 0.9072 0.5000 0.3800; neighbours 1 Mn at 1.78 Å, 5 Li at 1.92–2.12 Å
O ×2 at 0.7465 0.5000 0.6093; neighbours 2 Co at 1.95 Å, 1 Mn at 1.98 Å, 3 Li at 1.99–2.02 Å
O ×2 at 0.5775 0.0000 0.1080; neighbours 2 Mn at 1.92 Å, 1 Co at 1.94 Å, 3 Li at 2.19–2.35 Å
O ×2 at 0.9057 0.0000 0.6136; neighbours 2 Mn at 1.90 Å, 4 Li at 1.99–2.08 Å
O ×2 at 0.5890 0.0000 0.6205; neighbours 1 Co at 1.85 Å, 5 Li at 1.85–1.98 Å
O ×2 at 0.9130 0.0000 0.1090; neighbours 1 Mn at 1.90 Å, 2 Co at 1.93 Å, 3 Li at 2.11–2.30 Å
O ×2 at 0.7431 0.5000 0.1044; neighbours 3 Co at 1.90 Å, 3 Li at 2.16–2.22 Å
Volume 194.7 Å³ per formula unit, formation energy -1.919 eV/atom

---

Li7CoMn4O12
Space group P1 (No. 1), 24 atoms in the conventional cell
Cell: a = 2.897 Å, b = 4.941 Å, c = 14.539 Å, α = 87.83 °, β = 85.53 °, γ = 88.38 °
Li ×1 at 0.1960 0.3279 0.8516; neighbours 6 O at 1.92–2.38 Å
Li ×1 at 0.9084 0.5412 0.5087; neighbours 6 O at 2.00–2.32 Å
Li ×1 at 0.0817 0.5719 0.1292; neighbours 4 O at 1.84–2.05 Å
Li ×1 at 0.6919 0.7983 0.8474; neighbours 6 O at 1.91–2.28 Å
Li ×1 at 0.4090 0.0342 0.5081; neighbours 6 O at 1.99–2.34 Å
Li ×1 at 0.5694 0.0957 0.1393; neighbours 4 O at 1.84–1.95 Å
Li ×1 at 0.6341 0.4461 0.9952; neighbours 6 O at 1.98–2.16 Å
Mn ×1 at 0.1288 0.9460 0.9962; neighbours 6 O at 1.84–1.98 Å
Mn ×1 at 0.5080 0.4026 0.3360; neighbours 6 O at 1.88–1.97 Å
Mn ×1 at 0.7993 0.1719 0.6690; neighbours 6 O at 1.89–2.23 Å
Mn ×1 at 0.2988 0.6718 0.6692; neighbours 6 O at 1.89–2.24 Å
Co ×1 at 0.0069 0.9021 0.3381; neighbours 6 O at 1.90–1.96 Å
O ×1 at 0.6510 0.1093 0.9253; neighbours 2 Mn at 1.93 Å, 4 Li at 1.94–2.13 Å
O ×1 at 0.3918 0.3680 0.5874; neighbours 3 Mn at 1.95–2.23 Å, 3 Li at 2.00–2.04 Å
O ×1 at 0.0310 0.5743 0.2704; neighbours 2 Mn at 1.90–1.93 Å, 1 Co at 1.92 Å, 1 Li at 2.05 Å
O ×1 at 0.1672 0.6530 0.9208; neighbours 1 Mn at 1.84 Å, 5 Li at 1.91–2.08 Å
O ×1 at 0.8920 0.8673 0.5870; neighbours 3 Mn at 1.95–2.24 Å, 3 Li at 1.99–2.02 Å
O ×1 at 0.5283 0.0760 0.2737; neighbours 1 Mn at 1.88 Å, 2 Co at 1.90–1.92 Å, 1 Li at 1.95 Å
O ×1 at 0.7236 0.4812 0.7434; neighbours 3 Mn at 1.90–2.13 Å, 3 Li at 2.21–2.26 Å
O ×1 at 0.4840 0.7262 0.4070; neighbours 1 Mn at 1.93 Å, 2 Co at 1.94–1.96 Å, 3 Li at 2.15–2.32 Å
O ×1 at 0.6029 0.7807 0.0711; neighbours 4 Li at 1.87–2.02 Å, 2 Mn at 1.96–1.98 Å
O ×1 at 0.2252 0.9827 0.7414; neighbours 3 Mn at 1.89–2.12 Å, 3 Li at 2.28–2.38 Å
O ×1 at 0.9833 0.2321 0.4076; neighbours 2 Mn at 1.94–1.97 Å, 1 Co at 1.95 Å, 3 Li at 2.15–2.34 Å
O ×1 at 0.0874 0.2396 0.0768; neighbours 5 Li at 1.84–2.16 Å, 1 Mn at 1.89 Å
Volume 207.2 Å³ per formula unit, formation energy -2.050 eV/atom

---

Li7CoMn4O12
Space group Cm (No. 8), 48 atoms in the conventional cell
Cell: a = 28.954 Å, b = 2.819 Å, c = 5.053 Å, β = 98.28 °
Li ×2 at 0.4225 0.0000 0.7792; neighbours 6 O at 1.95–2.22 Å
Li ×2 at 0.2526 0.0000 0.2519; neighbours 6 O at 1.99–2.31 Å
Li ×2 at 0.0692 0.0000 0.6878; neighbours 5 O at 1.87–2.36 Å
Li ×2 at 0.4263 0.5000 0.3016; neighbours 6 O at 1.99–2.35 Å
Li ×2 at 0.2525 0.5000 0.7440; neighbours 6 O at 2.02–2.30 Å
Li ×2 at 0.0745 0.5000 0.2250; neighbours 6 O at 1.87–2.47 Å
Li ×2 at 0.0005 0.5000 0.4931; neighbours 6 O at 2.02–2.08 Å
Mn ×2 at 0.0003 0.0000 0.0006; neighbours 6 O at 1.87–1.94 Å, 2 Mn at 2.82 Å
Mn ×2 at 0.3344 0.5000 0.5142; neighbours 6 O at 1.90–2.23 Å, 2 Mn at 2.82 Å
Mn ×2 at 0.1660 0.5000 0.9904; neighbours 6 O at 1.91–1.96 Å, 2 Mn at 2.82 Å
Mn ×2 at 0.3339 0.0000 0.0149; neighbours 6 O at 1.90–2.23 Å, 2 Mn at 2.82 Å
Co ×2 at 0.1666 0.0000 0.4921; neighbours 6 O at 1.92–1.96 Å
O ×2 at 0.4634 0.0000 0.1232; neighbours 2 Mn at 1.92 Å, 4 Li at 1.96–2.06 Å
O ×2 at 0.2931 0.0000 0.6051; neighbours 3 Mn at 1.95–2.23 Å, 3 Li at 1.99–2.02 Å
O ×2 at 0.1325 0.0000 0.1322; neighbours 2 Mn at 1.91 Å, 1 Co at 1.94 Å, 2 Li at 2.29 Å
O ×2 at 0.4620 0.5000 0.6688; neighbours 1 Mn at 1.87 Å, 5 Li at 1.95–2.07 Å
O ×2 at 0.2926 0.5000 0.1064; neighbours 3 Mn at 1.95–2.23 Å, 3 Li at 2.02 Å
O ×2 at 0.1325 0.5000 0.6341; neighbours 1 Mn at 1.92 Å, 2 Co at 1.92 Å, 3 Li at 2.36–2.47 Å
O ×2 at 0.3722 0.0000 0.4112; neighbours 3 Mn at 1.90–2.15 Å, 3 Li at 2.19–2.24 Å
O ×2 at 0.2022 0.0000 0.8534; neighbours 2 Mn at 1.94 Å, 1 Co at 1.96 Å, 3 Li at 2.16–2.31 Å
O ×2 at 0.0394 0.0000 0.3332; neighbours 5 Li at 1.87–2.04 Å, 1 Mn at 1.89 Å
O ×2 at 0.3712 0.5000 0.9110; neighbours 3 Mn at 1.90–2.13 Å, 3 Li at 2.22–2.35 Å
O ×2 at 0.2017 0.5000 0.3505; neighbours 2 Co at 1.93 Å, 1 Mn at 1.96 Å, 3 Li at 2.15–2.30 Å
O ×2 at 0.0381 0.5000 0.8762; neighbours 4 Li at 1.92–2.08 Å, 2 Mn at 1.94 Å
Volume 204.1 Å³ per formula unit, formation energy -2.043 eV/atom

---

Li4Co2MnO7
Space group P1 (No. 1), 28 atoms in the conventional cell
Cell: a = 2.840 Å, b = 6.303 Å, c = 13.226 Å, α = 83.47 °, β = 84.97 °, γ = 77.03 °
Li ×1 at 0.1722 0.9042 0.7728; neighbours 6 O at 1.99–2.30 Å
Li ×1 at 0.9727 0.5006 0.5080; neighbours 6 O at 1.93–2.24 Å
Li ×1 at 0.8083 0.0786 0.2274; neighbours 6 O at 2.00–2.45 Å
Li ×1 at 0.5549 0.2313 0.6482; neighbours 6 O at 2.05–2.24 Å
Li ×1 at 0.4015 0.7825 0.3644; neighbours 6 O at 2.04–2.11 Å
Li ×1 at 0.3209 0.3629 0.0647; neighbours 6 O at 2.02–2.36 Å
Li ×1 at 0.7475 0.6324 0.9117; neighbours 6 O at 1.88–2.31 Å
Li ×1 at 0.8672 0.5702 0.7163; neighbours 6 O at 1.99–2.11 Å
Mn ×1 at 0.0337 0.9991 0.9958; neighbours 6 O at 1.86–1.96 Å
Mn ×1 at 0.5706 0.7123 0.1475; neighbours 6 O at 1.88–2.15 Å
Co ×1 at 0.6974 0.1449 0.4304; neighbours 6 O at 1.89–1.94 Å
Co ×1 at 0.4459 0.2894 0.8514; neighbours 6 O at 1.84–2.01 Å
Co ×1 at 0.2876 0.8522 0.5729; neighbours 6 O at 1.78–1.96 Å
Co ×1 at 0.1144 0.4298 0.2897; neighbours 6 O at 1.90–1.95 Å
O ×1 at 0.5859 0.9706 0.9032; neighbours 2 Mn at 1.89 Å, 1 Co at 2.01 Å, 3 Li at 2.07–2.30 Å
O ×1 at 0.4072 0.5622 0.6006; neighbours 1 Co at 1.78 Å, 5 Li at 1.93–2.11 Å
O ×1 at 0.2479 0.1257 0.3316; neighbours 3 Co at 1.90–1.94 Å, 3 Li at 2.00–2.11 Å
O ×1 at 0.0043 0.2442 0.7621; neighbours 2 Co at 1.88 Å, 4 Li at 2.03–2.08 Å
O ×1 at 0.8355 0.8413 0.4730; neighbours 3 Co at 1.89–1.94 Å, 3 Li at 2.06–2.10 Å
O ×1 at 0.6721 0.4030 0.1907; neighbours 1 Mn at 1.93 Å, 2 Co at 1.94–1.95 Å, 3 Li at 2.00–2.36 Å
O ×1 at 0.1872 0.6927 0.0401; neighbours 3 Mn at 1.89–2.15 Å, 3 Li at 2.02–2.31 Å
O ×1 at 0.7180 0.8963 0.6621; neighbours 2 Co at 1.86–1.90 Å, 4 Li at 2.03–2.06 Å
O ×1 at 0.5655 0.4496 0.3842; neighbours 3 Co at 1.90 Å, 3 Li at 2.04–2.24 Å
O ×1 at 0.4738 0.0284 0.0948; neighbours 3 Mn at 1.94–2.00 Å, 3 Li at 2.05–2.45 Å
O ×1 at 0.1493 0.1644 0.5251; neighbours 3 Co at 1.90–1.96 Å, 3 Li at 2.06–2.24 Å
O ×1 at 0.9524 0.7439 0.2516; neighbours 2 Mn at 1.88–2.12 Å, 1 Co at 1.95 Å, 3 Li at 2.05–2.11 Å
O ×1 at 0.8973 0.2994 0.9577; neighbours 1 Mn at 1.86 Å, 2 Co at 2.00 Å, 3 Li at 2.06 Å
O ×1 at 0.3087 0.5880 0.8220; neighbours 1 Co at 1.84 Å, 5 Li at 1.88–2.01 Å
Volume 114.4 Å³ per formula unit, formation energy -1.849 eV/atom

---

LiCoMnO4
Space group Imma (No. 74), 28 atoms in the conventional cell
Cell: a = 5.662 Å, b = 5.725 Å, c = 7.799 Å
Li ×4 at 0.2500 0.7500 0.2500; neighbours 6 O at 2.02–2.11 Å
Mn ×4 at 0.2500 0.2500 0.2500; neighbours 6 O at 1.89–1.92 Å
Co ×4 at 0.0000 0.0000 0.5000; neighbours 6 O at 1.90 Å
O ×8 at 0.7790 0.2500 0.4913; neighbours 1 Mn at 1.89 Å, 2 Co at 1.90 Å, 1 Li at 2.02 Å
O ×8 at 0.0000 0.4762 0.2573; neighbours 1 Co at 1.90 Å, 2 Mn at 1.92 Å, 2 Li at 2.11 Å
Volume 63.2 Å³ per formula unit, formation energy -1.775 eV/atom

---

Li9Co5Mn2O16
Space group Pm (No. 6), 32 atoms in the conventional cell
Cell: a = 9.579 Å, b = 2.816 Å, c = 9.914 Å, β = 99.83 °
Li ×1 at 0.2652 0.0000 0.8735; neighbours 6 O at 1.95–2.21 Å
Li ×1 at 0.7371 0.5000 0.8664; neighbours 6 O at 2.01–2.22 Å
Li ×1 at 0.2548 0.5000 0.6340; neighbours 6 O at 2.03–2.33 Å
Li ×1 at 0.7449 0.0000 0.6167; neighbours 6 O at 1.95–2.29 Å
Li ×1 at 0.2625 0.0000 0.3830; neighbours 6 O at 1.95–2.26 Å
Li ×1 at 0.7133 0.5000 0.3563; neighbours 5 O at 1.93–2.30 Å
Li ×1 at 0.2877 0.5000 0.1403; neighbours 6 O at 1.94–2.34 Å
Li ×1 at 0.7300 0.0000 0.1203; neighbours 6 O at 1.89–2.27 Å
Li ×1 at 0.5007 0.0000 0.2486; neighbours 6 O at 2.04–2.06 Å
Mn ×1 at 0.0039 0.0000 0.9981; neighbours 6 O at 1.86–1.94 Å, 2 Mn at 2.82 Å
Mn ×1 at 0.9988 0.5000 0.2521; neighbours 6 O at 1.82–2.00 Å, 2 Mn at 2.82 Å
Co ×1 at 0.5017 0.5000 0.0013; neighbours 6 O at 1.83–1.97 Å
Co ×1 at 0.0038 0.5000 0.7559; neighbours 6 O at 1.87–1.97 Å
Co ×1 at 0.5002 0.0000 0.7486; neighbours 6 O at 1.91 Å
Co ×1 at 0.9933 0.0000 0.5041; neighbours 6 O at 1.99–2.15 Å
Co ×1 at 0.4977 0.5000 0.4962; neighbours 6 O at 1.82–1.98 Å
O ×1 at 0.1142 0.5000 0.9427; neighbours 2 Mn at 1.90 Å, 1 Co at 1.97 Å, 3 Li at 2.21–2.34 Å
O ×1 at 0.6091 0.0000 0.9303; neighbours 3 Co at 1.92–1.95 Å, 3 Li at 2.04 Å
O ×1 at 0.1159 0.0000 0.7021; neighbours 3 Co at 1.90–2.11 Å, 3 Li at 2.03–2.13 Å
O ×1 at 0.6074 0.5000 0.6847; neighbours 3 Co at 1.91–1.98 Å, 3 Li at 2.01–2.12 Å
O ×1 at 0.1092 0.5000 0.4208; neighbours 1 Mn at 1.82 Å, 2 Co at 2.05 Å, 3 Li at 2.11–2.33 Å
O ×1 at 0.6113 0.0000 0.4448; neighbours 2 Co at 1.90 Å, 4 Li at 1.95–2.05 Å
O ×1 at 0.1081 0.0000 0.1837; neighbours 3 Mn at 1.94 Å, 3 Li at 2.26–2.32 Å
O ×1 at 0.6168 0.5000 0.1687; neighbours 1 Co at 1.83 Å, 5 Li at 1.89–2.04 Å
O ×1 at 0.3930 0.5000 0.8133; neighbours 3 Co at 1.92–1.97 Å, 3 Li at 2.02 Å
O ×1 at 0.8943 0.0000 0.8237; neighbours 1 Mn at 1.86 Å, 2 Co at 1.94 Å, 3 Li at 2.16–2.29 Å
O ×1 at 0.3911 0.0000 0.5679; neighbours 3 Co at 1.91–1.94 Å, 3 Li at 2.03–2.10 Å
O ×1 at 0.8865 0.5000 0.5846; neighbours 3 Co at 1.87–1.99 Å, 2 Li at 2.02 Å
O ×1 at 0.3823 0.5000 0.3299; neighbours 1 Co at 1.82 Å, 5 Li at 1.94–2.06 Å
O ×1 at 0.8826 0.0000 0.2958; neighbours 2 Mn at 1.89 Å, 3 Li at 2.07–2.30 Å, 1 Co at 2.15 Å
O ×1 at 0.3879 0.0000 0.0522; neighbours 2 Co at 1.90 Å, 4 Li at 1.95–2.06 Å
O ×1 at 0.8945 0.5000 0.0593; neighbours 3 Mn at 1.91–2.00 Å, 3 Li at 2.22–2.27 Å
Volume 263.5 Å³ per formula unit, formation energy -1.822 eV/atom